## Crystal structures of LiCoS2O8 (computed, ±7 meV/atom)

A) P1, 143.4 Å³ per formula unit, energy above the lowest 0 meV/atom
   Li: 4 to 6 O at 1.90–2.46 Å
   Co: 6 O at 1.85–2.11 Å
   S: 4 O at 1.43–1.52 Å
   O: 1 S at 1.43–1.52 Å, 0 to 1 Co at 1.85–2.11 Å, 0 to 2 Li at 1.90–2.46 Å
B) P1, 142.5 Å³ per formula unit, energy above the lowest 6 meV/atom
   Li: 4 to 6 O at 1.86–2.14 Å
   Co: 6 O at 1.83–2.09 Å
   S: 4 O at 1.42–1.53 Å
   O: 1 S at 1.42–1.53 Å, 0 to 2 Li at 1.86–2.14 Å, 0 to 1 Co at 1.83–2.09 Å